## Lowest-energy products of mixtures of solids, 0 K (computed, from a machine-learned potential)

Al2O3 + Ag: no products of lower energy found

As2O5 + Er2O3 -> 2 ErAsO4
Formation energies (kJ/mol): As2O5 -913; Er2O3 -1899; ErAsO4 -1591.
ΔE = 2×(-1591) − 1×(-913) − 1×(-1899) = -370 ± 19 kJ/mol

Al2S3 + Re: no products of lower energy found

NbCl5 + AcCl3: no products of lower energy found

SmI3 + SnI2: no products of lower energy found

UN2 + 2 Gd -> U + 2 GdN
Formation energies (kJ/mol): UN2 -397.9; Gd 0.0; U 0.0; GdN -337.3.
ΔE = 1×(0.0) + 2×(-337.3) − 1×(-397.9) − 2×(0.0) ≈ -277 ± 40 kJ/mol

2 HgO + Mo -> 2 Hg + MoO2
Formation energies (kJ/mol): HgO -89.7; Mo 0.0; Hg 0.0; MoO2 -588.0.
ΔE = 2×(0.0) + 1×(-588.0) − 2×(-89.7) − 1×(0.0) ≈ -409 ± 10 kJ/mol

13 PtO2 + 6 Bi2O3 -> Pt + 4 Bi3Pt3O11
Formation energies (kJ/mol): PtO2 -165.61; Bi2O3 -571.55; Pt 0.00; Bi3Pt3O11 -1479.06.
ΔE = 1×(0.00) + 4×(-1479.06) − 13×(-165.61) − 6×(-571.55) ≈ -334 ± 80 kJ/mol

---

VCl5 + BiCl3: no products of lower energy found
PrF3 + TcF4: no products of lower energy found
3 PbS2 + CoS -> 2 S + CoS2 + 3 PbS   -0.85 ± 0.4 eV
WCl4 + HoCl3: no products of lower energy found
3 CoBr2 + 4 Ni -> 3 NiBr2 + Co3Ni   -0.17 ± 0.3 eV
Bi2S3 + 6 Rb -> 2 Bi + 3 Rb2S   -9.42 ± 0.4 eV
YBr3 + MnBr2: no products of lower energy found
Tb2Te3 + Pb: no products of lower energy found

---

Nd2O3 + ThO2: no products of lower energy found
VF5 + CaF2: no products of lower energy found
BeTe + Sb2Te3: no products of lower energy found
TiSe2 + Sm2Se3: no products of lower energy found
Dy2S3 + ThS2: no products of lower energy found
Ho2S3 + NiS: no products of lower energy found
SbCl5 + AlCl3: no products of lower energy found
IrTe2 + La2Te3: no products of lower energy found
2 FeCl2 + Zr -> 2 Fe + ZrCl4   −71 ± 3 kcal/mol
HfO2 + Nb: no products of lower energy found

---

YI3 + TaI5: no products of lower energy found
US3 + Sc2S3: no products of lower energy found
SrTe + Ir: no products of lower energy found
Li2Te + Sm2Te3: no products of lower energy found

---

PaBr5 + CeBr3: no products of lower energy found
3 GeBr2 + 3 Co = CoBr2 + GeBr4 + 2 CoGe   -132 ± 20 kJ/mol

---

CaO + ThO2: no products of lower energy found
SnF2 + Hg2F2 → 2 Hg + SnF4   -0.78 ± 0.14 eV